Crystal structures (calculated, from a machine-learned potential, ±0.03 eV per atom)

Na14In8Si7S5O48
Space group P1 (No. 1), 246 atoms in the conventional cell
Cell: a = 9.039 Å, b = 15.611 Å, c = 22.176 Å, α = 90.35 °, β = 90.03 °, γ = 90.16 °
Na: neighbours 5 to 7 O at 2.21–3.04 Å
In: neighbours 6 O at 1.98–2.68 Å
Si: neighbours 4 O at 1.60–1.67 Å
S: neighbours 4 O at 1.45–1.49 Å
O: neighbours 0 to 1 Si at 1.60–1.67 Å, 1 In at 1.98–2.68 Å, 0 to 4 Na at 2.21–3.04 Å, 0 to 1 S at 1.45–1.49 Å
Volume 1043.1 Å³ per formula unit, formation energy -184.38 eV per formula unit

---

Na3InSn3Si3S3O24
Space group P1 (No. 1), 111 atoms in the conventional cell
Cell: a = 8.643 Å, b = 8.742 Å, c = 22.404 Å, α = 89.06 °, β = 89.50 °, γ = 60.39 °
Na: neighbours 5 to 7 O at 2.22–3.00 Å
In: neighbours 5 to 6 O at 2.00–2.24 Å
Si: neighbours 4 O at 1.59–1.65 Å
Sn: neighbours 6 O at 1.91–2.25 Å
S: neighbours 4 O at 1.44–1.50 Å
O: neighbours 0 to 1 S at 1.44–1.50 Å, 0 to 1 In at 2.00–2.24 Å, 0 to 1 Si at 1.59–1.65 Å, 0 to 3 Na at 2.22–3.00 Å, 0 to 1 Sn at 1.91–2.25 Å
Volume 490.5 Å³ per formula unit, formation energy -78.50 eV per formula unit

---

NaInSnSiS2O12
Space group Cc (No. 9), 216 atoms in the conventional cell
Cell: a = 14.794 Å, b = 8.465 Å, c = 23.304 Å, β = 90.53 °
Na ×4 at 0.0538 0.9280 0.5040; neighbours 6 O at 2.33–2.96 Å
Na ×4 at 0.1696 0.3701 0.8282; neighbours 5 O at 2.23–2.61 Å
Na ×4 at 0.4048 0.0789 0.1576; neighbours 6 O at 2.28–2.69 Å
In ×4 at 0.4992 0.5147 0.6444; neighbours 6 O at 1.98–2.22 Å
In ×4 at 0.1568 0.4703 0.9808; neighbours 6 O at 2.00–2.19 Å
In ×4 at 0.3370 0.0101 0.3157; neighbours 6 O at 1.99–2.24 Å
Si ×4 at 0.0032 0.7069 0.2515; neighbours 4 O at 1.60–1.64 Å
Si ×4 at 0.0120 0.6590 0.5831; neighbours 4 O at 1.59–1.64 Å
Si ×4 at 0.1879 0.1227 0.9138; neighbours 4 O at 1.59–1.64 Å
Sn ×4 at 0.0034 0.0073 0.3471; neighbours 6 O at 1.94–2.11 Å
Sn ×4 at 0.1543 0.5047 0.6876; neighbours 6 O at 1.94–2.16 Å
Sn ×4 at 0.3289 0.9917 0.0174; neighbours 6 O at 1.91–2.17 Å
S ×4 at 0.3529 0.6326 0.2499; neighbours 4 O at 1.44–1.49 Å
S ×4 at 0.1415 0.1476 0.2468; neighbours 4 O at 1.45–1.49 Å
S ×4 at 0.1700 0.2285 0.5844; neighbours 4 O at 1.45–1.49 Å
S ×4 at 0.3021 0.6679 0.5857; neighbours 4 O at 1.45–1.49 Å
S ×4 at 0.3375 0.6935 0.9184; neighbours 4 O at 1.45–1.48 Å
S ×4 at 0.4733 0.1399 0.9159; neighbours 4 O at 1.46–1.48 Å
O ×4 at 0.0334 0.8167 0.3053; neighbours 1 Si at 1.62 Å, 1 Sn at 1.94 Å, 1 Na at 2.61 Å
O ×4 at 0.3843 0.5346 0.2995; neighbours 1 S at 1.49 Å, 1 Sn at 2.09 Å
O ×4 at 0.0664 0.1609 0.2889; neighbours 1 S at 1.49 Å, 1 Sn at 2.10 Å
O ×4 at 0.0056 0.2134 0.6894; neighbours 1 Si at 1.60 Å, 1 In at 1.98 Å, 1 Na at 2.42 Å
O ×4 at 0.1066 0.8963 0.6906; neighbours 1 S at 1.45 Å, 1 In at 2.16 Å
O ×4 at 0.3969 0.4125 0.6975; neighbours 1 S at 1.44 Å, 1 In at 2.14 Å
O ×4 at 0.1808 0.2974 0.6427; neighbours 1 S at 1.49 Å, 1 Sn at 2.08 Å
O ×4 at 0.0532 0.5817 0.6422; neighbours 1 Si at 1.64 Å, 1 Sn at 1.94 Å, 1 Na at 2.61 Å
O ×4 at 0.2545 0.6109 0.6373; neighbours 1 S at 1.48 Å, 1 Sn at 2.10 Å
O ×4 at 0.1356 0.6550 0.0443; neighbours 1 S at 1.45 Å, 1 In at 2.18 Å
O ×4 at 0.2757 0.4179 0.0344; neighbours 1 S at 1.45 Å, 1 In at 2.19 Å
O ×4 at 0.0795 0.3342 0.0304; neighbours 1 Si at 1.59 Å, 1 In at 2.00 Å, 1 Na at 2.33 Å
O ×4 at 0.3638 0.8028 0.9655; neighbours 1 S at 1.48 Å, 1 Sn at 2.07 Å
O ×4 at 0.2224 0.0514 0.9755; neighbours 1 Si at 1.64 Å, 1 Sn at 1.91 Å, 1 Na at 2.59 Å
O ×4 at 0.4143 0.1359 0.9670; neighbours 1 S at 1.48 Å, 1 Sn at 2.12 Å
O ×4 at 0.3101 0.2232 0.3667; neighbours 1 S at 1.45 Å, 1 In at 2.20 Å
O ×4 at 0.4523 0.9889 0.3762; neighbours 1 S at 1.46 Å, 1 In at 2.21 Å
O ×4 at 0.2613 0.8711 0.3643; neighbours 1 Si at 1.59 Å, 1 In at 1.99 Å, 1 Na at 2.59 Å
O ×4 at 0.4207 0.4004 0.4091; neighbours 1 S at 1.48 Å, 1 Sn at 2.11 Å, 1 Na at 2.96 Å
O ×4 at 0.4545 0.7077 0.3874; neighbours 1 S at 1.48 Å, 1 Sn at 2.07 Å
O ×4 at 0.1011 0.9947 0.4028; neighbours 1 Si at 1.64 Å, 1 Sn at 1.94 Å, 1 Na at 2.53 Å
O ×4 at 0.1082 0.0936 0.5860; neighbours 1 S at 1.46 Å, 1 In at 2.22 Å, 1 Na at 2.50 Å
O ×4 at 0.4780 0.3382 0.5896; neighbours 1 Si at 1.61 Å, 1 In at 1.99 Å, 1 Na at 2.42 Å
O ×4 at 0.3993 0.6551 0.5949; neighbours 1 S at 1.46 Å, 1 In at 2.21 Å, 1 Na at 2.69 Å
O ×4 at 0.0808 0.4306 0.7511; neighbours 1 Si at 1.64 Å, 1 Sn at 1.95 Å, 1 Na at 2.27 Å
O ×4 at 0.1836 0.6938 0.7421; neighbours 1 S at 1.48 Å, 1 Sn at 2.09 Å
O ×4 at 0.2549 0.4026 0.7441; neighbours 1 S at 1.49 Å, 1 Sn at 2.16 Å, 1 Na at 2.36 Å
O ×4 at 0.2644 0.5909 0.9359; neighbours 1 S at 1.45 Å, 1 In at 2.17 Å
O ×4 at 0.1532 0.3019 0.9197; neighbours 1 Si at 1.61 Å, 1 In at 2.01 Å, 1 Na at 2.23 Å
O ×4 at 0.0681 0.6324 0.9333; neighbours 1 S at 1.46 Å, 1 In at 2.19 Å
O ×4 at 0.2608 0.8257 0.0682; neighbours 1 S at 1.47 Å, 1 Sn at 2.10 Å
O ×4 at 0.2815 0.1604 0.0803; neighbours 1 S at 1.49 Å, 1 Sn at 2.17 Å, 1 Na at 2.64 Å
O ×4 at 0.4266 0.9612 0.0711; neighbours 1 Si at 1.64 Å, 1 Sn at 1.92 Å, 1 Na at 2.28 Å
O ×4 at 0.4041 0.1297 0.2565; neighbours 1 Si at 1.61 Å, 1 In at 1.99 Å, 1 Na at 2.34 Å
O ×4 at 0.3669 0.7989 0.2615; neighbours 1 S at 1.45 Å, 1 In at 2.24 Å
O ×4 at 0.2087 0.0356 0.2665; neighbours 1 S at 1.45 Å, 1 In at 2.22 Å
Volume 243.2 Å³ per formula unit, formation energy -35.54 eV per formula unit

---

Na10In2Ta6Si11SO48
Space group P1 (No. 1), 234 atoms in the conventional cell
Cell: a = 8.916 Å, b = 15.413 Å, c = 22.129 Å, α = 89.76 °, β = 89.82 °, γ = 89.87 °
Na: neighbours 5 to 9 O at 2.25–3.05 Å
Ta: neighbours 6 O at 1.85–2.27 Å
In: neighbours 6 O at 2.03–2.47 Å
Si: neighbours 4 O at 1.58–1.68 Å
S: neighbours 4 O at 1.44–1.49 Å
O: neighbours 0 to 1 S at 1.44–1.49 Å, 0 to 1 Ta at 1.85–2.27 Å, 0 to 1 Si at 1.58–1.68 Å, 0 to 3 Na at 2.25–3.05 Å, 0 to 1 In at 2.03–2.47 Å
Volume 1013.7 Å³ per formula unit, formation energy -219.19 eV per formula unit

---

Na8In3TaSi5SO24
Space group P1 (No. 1), 126 atoms in the conventional cell
Cell: a = 9.077 Å, b = 9.089 Å, c = 21.872 Å, α = 89.63 °, β = 89.89 °, γ = 60.08 °
Na: neighbours 5 to 8 O at 2.24–3.04 Å
Ta: neighbours 6 O at 1.88–2.26 Å
In: neighbours 6 O at 2.02–2.69 Å
Si: neighbours 4 O at 1.60–1.69 Å
S: neighbours 4 O at 1.46–1.50 Å
O: neighbours 0 to 1 Si at 1.60–1.69 Å, 0 to 1 In at 2.02–2.69 Å, 1 to 3 Na at 2.24–3.04 Å, 0 to 1 S at 1.46–1.50 Å, 0 to 1 Ta at 1.88–2.26 Å
Volume 521.3 Å³ per formula unit, formation energy -105.98 eV per formula unit

---

Na6In6Ta2Si5S7O48
Space group P1 (No. 1), 222 atoms in the conventional cell
Cell: a = 8.819 Å, b = 15.014 Å, c = 22.489 Å, α = 90.86 °, β = 90.12 °, γ = 90.16 °
Na: neighbours 4 to 8 O at 2.16–3.03 Å
Ta: neighbours 6 O at 1.81–2.22 Å
In: neighbours 6 O at 1.96–2.91 Å
Si: neighbours 4 O at 1.57–1.73 Å
S: neighbours 4 O at 1.42–1.55 Å
O: neighbours 0 to 1 Si at 1.57–1.73 Å, 0 to 2 In at 1.96–2.91 Å, 0 to 1 S at 1.42–1.55 Å, 0 to 3 Na at 2.16–3.03 Å, 0 to 1 Ta at 1.81–2.22 Å
Volume 992.4 Å³ per formula unit, formation energy -160.33 eV per formula unit